Polymorphs of Ti3Se4 (computed, machine-learned potential, ±7 meV/atom)

1) C2/m, 134.8 Å³ per formula unit, energy above the lowest 9 meV/atom
   Ti: 6 Se at 2.55–2.61 Å
   Ti: 6 Se at 2.53–2.73 Å
   Se: 5 Ti at 2.61–2.73 Å
   Se: 4 Ti at 2.53–2.55 Å
2) P6_3/m, 148.7 Å³ per formula unit, energy above the lowest 0 meV/atom
   Ti: 6 Se at 2.54–2.63 Å
   Se: 4 Ti at 2.54–2.63 Å
   Se: 6 Ti at 2.59 Å

Polymorphs of Ti3V2O9 (±9 kJ/mol)

A) C2/c, 143.0 Å³ per formula unit, relative energy 0.0 kJ/mol
   Ti: 6 O at 1.93–1.98 Å
   Ti: 6 O at 1.87–2.07 Å
   V: 6 O at 1.87–2.12 Å, 1 V at 2.78 Å
   O: 2 Ti at 1.90–1.93 Å, 1 V at 2.00 Å
   O: 3 Ti at 1.87–2.07 Å
   O: 1 V at 1.87 Å, 2 Ti at 1.94–2.01 Å
   O: 1 Ti at 1.97 Å, 3 V at 2.00–2.12 Å
   O: 2 Ti at 1.98 Å, 2 V at 2.11 Å
B) C2/c, 167.6 Å³ per formula unit, relative energy 220.9 kJ/mol
   Ti: 6 O at 1.94–1.96 Å
   Ti: 5 O at 1.76–2.14 Å, 1 Ti at 2.73 Å, 1 V at 2.87 Å
   V: 6 O at 1.89–2.10 Å, 1 V at 2.66 Å, 1 Ti at 2.87 Å
   O: 2 Ti at 1.96–1.99 Å, 1 V at 1.96 Å
   O: 1 V at 1.89 Å, 2 Ti at 1.90–2.14 Å
   O: 1 Ti at 1.94 Å, 3 V at 1.97–2.10 Å
   O: 2 Ti at 1.76–1.90 Å
   O: 2 Ti at 1.96 Å, 2 V at 2.10 Å

Polymorphs of Ti3Zn (±3 kJ/mol)

A) Pm-3m, 65.2 Å³ per formula unit, energy above the lowest 0.0 kJ/mol
   Ti: 8 Ti at 2.85 Å, 4 Zn at 2.85 Å
   Zn: 12 Ti at 2.85 Å
B) I4/mmm, 65.5 Å³ per formula unit, energy above the lowest 1.0 kJ/mol
   Ti: 12 Ti at 2.80–3.96 Å, 4 Zn at 2.88 Å
   Ti: 4 Zn at 2.80 Å, 12 Ti at 2.88–3.96 Å
   Zn: 12 Ti at 2.80–2.88 Å

Polymorphs of Ti4Cr2Ge5 (±7 kJ/mol)

a) C2/m, 167.8 Å³ per formula unit, energy above the lowest 161.5 kJ/mol; a = 9.744 Å, b = 15.501 Å, c = 5.218 Å, β = 121.6 °
   Ti: 6 Ge at 2.53–2.98 Å, 0 to 4 Cr at 2.61–3.33 Å, 2 to 6 Ti at 2.55–3.60 Å
   Cr: 6 to 7 Ge at 2.50–2.79 Å, 4 to 6 Ti at 2.61–3.33 Å, 2 Cr at 2.91 Å
   Ge: 2 to 4 Cr at 2.50–2.79 Å, 4 to 6 Ti at 2.53–2.98 Å, 0 to 2 Ge at 2.46–2.76 Å
b) Ibam, 162.4 Å³ per formula unit, energy above the lowest 0.0 kJ/mol; a = 7.830 Å, b = 16.469 Å, c = 5.039 Å
   Ti: 7 Ge at 2.49–2.88 Å, 6 Ti at 3.02–3.62 Å, 2 to 4 Cr at 3.09–3.43 Å
   Cr: 6 Ge at 2.48–2.67 Å, 2 Cr at 2.52 Å, 6 Ti at 3.09–3.43 Å
   Ge: 5 to 8 Ti at 2.49–2.88 Å, 0 to 4 Cr at 2.48–2.67 Å, 0 to 2 Ge at 2.52–2.80 Å

Polymorphs of Ti4O7 (±1.7 kcal/mol)

a) P-1, 115.0 Å³ per formula unit, relative energy 0.0 kcal/mol; a = 5.574 Å, b = 6.877 Å, c = 7.103 Å, α = 64.3 °, β = 71.1 °, γ = 75.2 °
   Ti: 6 O at 1.83–2.20 Å, 0 to 1 Ti at 2.84 Å
   O: 3 to 4 Ti at 1.83–2.20 Å

b) P1, 115.9 Å³ per formula unit, relative energy 13.2 kcal/mol; a = 5.658 Å, b = 7.152 Å, c = 12.390 Å, α = 94.1 °, β = 95.9 °, γ = 110.6 °
   Ti: 5 to 6 O at 1.76–2.80 Å, 0 to 2 Ti at 2.67–2.89 Å
   O: 3 to 5 Ti at 1.76–2.80 Å

Polymorphs of Ti5As3 (±7 meV/atom)

1) Pnma, 127.2 Å³ per formula unit, relative energy 0 meV/atom
   Ti: 5 As at 2.49–2.81 Å, 10 Ti at 2.77–3.70 Å
   Ti: 6 As at 2.52–2.92 Å, 12 Ti at 2.82–3.88 Å
   Ti: 5 As at 2.60–2.64 Å, 10 Ti at 2.77–3.90 Å
   Ti: 5 As at 2.48–2.78 Å, 12 Ti at 2.88–3.88 Å
   As: 8 Ti at 2.48–2.92 Å
   As: 9 Ti at 2.62–2.81 Å

2) P6_3/mcm, 125.6 Å³ per formula unit, relative energy 18 meV/atom
   Ti: 5 As at 2.54–2.76 Å, 10 Ti at 3.12–3.31 Å
   Ti: 8 Ti at 2.59–3.12 Å, 6 As at 2.66 Å
   As: 9 Ti at 2.54–2.76 Å